Relaxed crystal structures (calculated, ±0.05 eV/atom)

YbHg3
Space group P6_3/mmc (No. 194), 8 atoms in the conventional cell
Cell: a = 6.548 Å, c = 4.990 Å
Yb ×2 at 0.6667 0.3333 0.7500; neighbours 12 Hg at 3.15–3.27 Å, 6 Yb at 4.53 Å
Hg ×6 at 0.3264 0.1632 0.2500; neighbours 6 Hg at 3.11–3.21 Å, 4 Yb at 3.15–3.27 Å
Volume 92.6 Å³ per formula unit, formation energy -0.483 eV/atom

Sm11In6Ge4
Space group I4/mmm (No. 139), 84 atoms in the conventional cell
Cell: a = 11.659 Å, c = 16.261 Å
Sm ×4 at 0.0000 0.0000 0.1672; neighbours 8 In at 3.42–3.44 Å, 1 Ge at 3.44 Å, 8 Sm at 3.76–4.19 Å
Sm ×16 at 0.5000 0.7500 0.8134; neighbours 3 Ge at 3.09–3.23 Å, 4 In at 3.39–3.46 Å, 10 Sm at 3.65–4.61 Å
Sm ×16 at 0.5000 0.8467 0.5998; neighbours 3 Ge at 3.01–3.03 Å, 4 In at 3.13–3.37 Å, 9 Sm at 3.25–4.83 Å
Sm ×8 at 0.8329 0.8329 0.5000; neighbours 4 Ge at 2.85–3.38 Å, 3 In at 3.38–3.46 Å, 10 Sm at 3.73–4.21 Å
In ×16 at 0.2074 0.2074 0.1705; neighbours 2 In at 2.94–3.07 Å, 8 Sm at 3.13–3.46 Å
In ×8 at 0.6279 0.6279 0.5000; neighbours 4 In at 2.98–3.07 Å, 7 Sm at 3.37–3.44 Å
Ge ×8 at 0.1541 0.5000 0.0000; neighbours 8 Sm at 2.85–3.23 Å
Ge ×4 at 0.0000 0.0000 0.3791; neighbours 9 Sm at 3.10–3.44 Å
Ge ×4 at 0.5000 0.0000 0.7500; neighbours 8 Sm at 3.03–3.09 Å
Volume 552.6 Å³ per formula unit, formation energy -0.782 eV/atom
Same arrangement of atoms: Tb11In6Ge4, Ho11In6Ge4, Er11In6Si4, Tb11In6Si4

Li7Co5O12
Space group P-3m1 (No. 164), 24 atoms in the conventional cell
Cell: a = 2.791 Å, c = 28.556 Å
Li ×2 at 0.6667 0.3333 0.9117; neighbours 6 O at 2.01–2.17 Å
Li ×2 at 0.0000 0.0000 0.2547; neighbours 6 O at 2.05–2.09 Å
Li ×2 at 0.6667 0.3333 0.4184; neighbours 6 O at 2.07 Å
Li ×1 at 0.0000 0.0000 0.0000; neighbours 6 O at 2.09 Å
Co ×2 at 0.3333 0.6667 0.8258; neighbours 6 O at 1.90–1.92 Å
Co ×2 at 0.3333 0.6667 0.3371; neighbours 6 O at 1.91 Å
Co ×1 at 0.0000 0.0000 0.5000; neighbours 6 O at 1.91 Å
O ×2 at 0.0000 0.0000 0.8608; neighbours 3 Co at 1.90 Å, 3 Li at 2.17 Å
O ×2 at 0.6667 0.3333 0.0465; neighbours 6 Li at 2.01–2.09 Å
O ×2 at 0.3333 0.6667 0.2105; neighbours 3 Co at 1.92 Å, 3 Li at 2.05 Å
O ×2 at 0.0000 0.0000 0.3730; neighbours 3 Co at 1.91 Å, 3 Li at 2.07 Å
O ×2 at 0.6667 0.3333 0.5358; neighbours 3 Co at 1.91 Å, 3 Li at 2.08 Å
O ×2 at 0.3333 0.6667 0.6985; neighbours 3 Co at 1.91 Å, 3 Li at 2.09 Å
Volume 192.7 Å³ per formula unit, formation energy -1.661 eV/atom

Li3Sr2NbN4
Space group Pnnm (No. 58), 40 atoms in the conventional cell
Cell: a = 8.664 Å, b = 8.946 Å, c = 6.962 Å
Sr ×4 at 0.2418 0.7535 0.0000; neighbours 6 N at 2.66–2.92 Å
Sr ×4 at 0.0000 0.0000 0.2599; neighbours 6 N at 2.60–2.75 Å
Li ×8 at 0.0191 0.3657 0.2390; neighbours 4 N at 2.07–2.32 Å
Li ×4 at 0.2047 0.4202 0.0000; neighbours 4 N at 2.04–2.48 Å
Nb ×4 at 0.2858 0.1366 0.0000; neighbours 4 N at 1.95–1.99 Å
N ×8 at 0.3018 0.0182 0.2351; neighbours 1 Nb at 1.95 Å, 3 Li at 2.04–2.16 Å, 3 Sr at 2.63–2.92 Å
N ×4 at 0.0729 0.2201 0.0000; neighbours 1 Nb at 1.99 Å, 3 Li at 2.12–2.16 Å, 3 Sr at 2.74 Å
N ×4 at 0.4537 0.2826 0.0000; neighbours 1 Nb at 1.95 Å, 3 Li at 2.32–2.48 Å, 3 Sr at 2.60–2.66 Å
Volume 134.9 Å³ per formula unit, formation energy -0.950 eV/atom

La2Ti2O5
Space group C2/c (No. 15), 36 atoms in the conventional cell
Cell: a = 16.710 Å, b = 5.440 Å, c = 5.462 Å, β = 108.29 °
La ×8 at 0.6210 0.2391 0.3604; neighbours 10 O at 2.50–3.24 Å
Ti ×4 at 0.7500 0.2500 0.0000; neighbours 6 O at 1.97–2.01 Å
Ti ×4 at 0.5000 0.2766 0.7500; neighbours 4 O at 1.96–2.03 Å
O ×8 at 0.2541 0.0560 0.8099; neighbours 2 Ti at 1.97 Å, 4 La at 2.50–3.24 Å
O ×8 at 0.6234 0.2742 0.8756; neighbours 2 Ti at 1.96–2.01 Å, 4 La at 2.65–2.81 Å
O ×4 at 0.5000 0.0000 0.0000; neighbours 2 Ti at 2.03 Å, 4 La at 2.67–2.71 Å
Volume 117.9 Å³ per formula unit, formation energy -3.194 eV/atom

CPF3
Space group P4_2/nmc (No. 137), 40 atoms in the conventional cell, origin choice 2
Cell: a = 11.807 Å, c = 5.862 Å
P ×8 at 0.7500 0.4587 0.1507; neighbours 2 F at 1.57 Å, 1 C at 1.80 Å
C ×8 at 0.7500 0.5012 0.4462; neighbours 1 F at 1.31 Å, 1 P at 1.80 Å
F ×8 at 0.7500 0.4275 0.6133; neighbours 1 C at 1.31 Å
F ×16 at 0.8494 0.5347 0.0589; neighbours 1 P at 1.57 Å
Volume 102.1 Å³ per formula unit, formation energy -0.823 eV/atom